Crystal structures (computed, ±0.03 eV/atom)

CoC4N2Cl4
Space group P2_1/c (No. 14), 44 atoms in the conventional cell
Cell: a = 8.172 Å, b = 10.332 Å, c = 11.884 Å, β = 105.63 °
Co ×4 at 0.2126 0.2954 0.4522; neighbours 4 Cl at 2.11–2.12 Å
C ×4 at 0.6594 0.1100 0.2656; neighbours 1 C at 1.21 Å, 1 N at 1.31 Å
C ×4 at 0.7230 0.3268 0.7032; neighbours 1 C at 1.21 Å, 1 N at 1.31 Å
C ×4 at 0.5142 0.9642 0.3743; neighbours 1 N at 1.18 Å
C ×4 at 0.8433 0.2085 0.5618; neighbours 1 N at 1.18 Å
N ×4 at 0.5854 0.0367 0.3267; neighbours 2 C at 1.18–1.31 Å
N ×4 at 0.7898 0.2630 0.6318; neighbours 2 C at 1.18–1.31 Å
Cl ×4 at 0.1374 0.1061 0.3954; neighbours 1 Co at 2.11 Å
Cl ×4 at 0.0205 0.4265 0.3651; neighbours 1 Co at 2.12 Å
Cl ×4 at 0.2503 0.3119 0.6351; neighbours 1 Co at 2.12 Å
Cl ×4 at 0.4430 0.3431 0.4115; neighbours 1 Co at 2.12 Å
Volume 241.6 Å³ per formula unit, formation energy 0.495 eV/atom

CoC12N8Cl2O10
Space group P1 (No. 1), 33 atoms in the conventional cell
Cell: a = 6.014 Å, b = 7.307 Å, c = 9.671 Å, α = 68.60 °, β = 80.32 °, γ = 78.44 °
Co ×1 at 0.5159 0.0207 0.5272; neighbours 4 O at 1.57–2.47 Å, 1 Cl at 2.99 Å
C ×1 at 0.7678 0.5183 0.2811; neighbours 1 N at 1.29 Å, 2 C at 1.48–1.52 Å
C ×1 at 0.2760 0.5239 0.7130; neighbours 1 N at 1.28 Å, 2 C at 1.50–1.59 Å
C ×1 at 0.5089 0.8964 1.0000; neighbours 2 N at 1.29–1.40 Å, 1 C at 1.50 Å
C ×1 at 0.4695 0.1199 0.9378; neighbours 2 N at 1.29–1.39 Å, 1 C at 1.50 Å
C ×1 at 0.8787 0.5230 0.0306; neighbours 2 C at 1.35–1.65 Å, 1 N at 1.44 Å
C ×1 at 0.0770 0.5191 0.9406; neighbours 2 C at 1.35–1.49 Å, 1 N at 1.39 Å
C ×1 at 0.5571 0.6226 0.2088; neighbours 2 N at 1.28–1.43 Å, 1 C at 1.48 Å
C ×1 at 0.5211 0.4366 0.7715; neighbours 1 O at 1.42 Å, 2 N at 1.46–1.49 Å, 1 C at 1.59 Å
C ×1 at 0.6160 0.5807 0.9822; neighbours 3 N at 1.46–1.49 Å, 1 C at 1.65 Å
C ×1 at 0.3006 0.3992 0.9853; neighbours 2 N at 1.28–1.45 Å, 1 C at 1.49 Å
C ×1 at 0.8083 0.4478 0.4447; neighbours 2 O at 1.18–1.39 Å, 1 C at 1.52 Å
C ×1 at 0.2573 0.5168 0.5620; neighbours 2 O at 1.19–1.34 Å, 1 C at 1.50 Å
N ×1 at 0.9211 0.4765 0.1827; neighbours 2 C at 1.29–1.44 Å
N ×1 at 0.0864 0.5665 0.7867; neighbours 2 C at 1.28–1.39 Å
N ×1 at 0.5278 0.8127 0.1537; neighbours 2 C at 1.28–1.40 Å
N ×1 at 0.5704 0.2164 0.8115; neighbours 2 C at 1.29–1.49 Å
N ×1 at 0.5704 0.7958 0.9116; neighbours 2 C at 1.29–1.46 Å
N ×1 at 0.2937 0.2155 0.0113; neighbours 2 C at 1.28–1.39 Å
N ×1 at 0.4893 0.5099 0.1337; neighbours 2 C at 1.43–1.49 Å, 1 Cl at 1.77 Å
N ×1 at 0.5043 0.4844 0.9072; neighbours 3 C at 1.45–1.48 Å
Cl ×1 at 0.5908 0.2521 0.2015; neighbours 1 N at 1.77 Å, 1 Co at 2.99 Å
Cl ×1 at 0.0237 0.9717 0.8770; neighbours 2 O at 1.46–1.48 Å
O ×1 at 0.4139 0.2777 0.4522; neighbours 1 O at 1.43 Å, 1 Co at 1.77 Å
O ×1 at 0.7018 0.5233 0.6683; neighbours 1 C at 1.42 Å, 1 O at 1.46 Å
O ×1 at 0.7798 0.9534 0.5332; neighbours 1 Co at 1.57 Å
O ×1 at 0.3170 0.8920 0.5845; neighbours 1 Co at 1.57 Å
O ×1 at 0.9375 0.3059 0.5032; neighbours 1 C at 1.18 Å
O ×1 at 0.1839 0.6387 0.4528; neighbours 1 C at 1.19 Å
O ×1 at 0.0392 0.1831 0.8043; neighbours 1 Cl at 1.46 Å
O ×1 at 0.9831 0.9031 0.0417; neighbours 1 Cl at 1.48 Å
O ×1 at 0.3494 0.3259 0.5851; neighbours 1 C at 1.34 Å, 1 O at 1.43 Å, 1 Co at 2.47 Å
O ×1 at 0.6621 0.5702 0.5129; neighbours 1 C at 1.39 Å, 1 O at 1.46 Å
Volume 385.6 Å³ per formula unit, formation energy 0.352 eV/atom